## Solid-state reactions, energies at 0 K (calculated)

2 LiF + BeCl2 → 2 LiCl + BeF2   -1.19 ± 0.05 eV
3 MgBr2 + 2 NdCl3 → 3 MgCl2 + 2 NdBr3   -0.03 ± 0.12 eV
2 SrCl2 + HfO2 → 2 SrO + HfCl4   6.30 ± 0.15 eV
3 SrO + Ga2Se3 → 3 SrSe + Ga2O3   -3.52 ± 0.3 eV
Li2O + CdSe → Li2Se + CdO   0.71 ± 0.15 eV
3 Rb2Te + Nd2Se3 → 3 Rb2Se + Nd2Te3   1.72 ± 0.4 eV
3 BaO + 2 GaCl3 → 3 BaCl2 + Ga2O3   -10.28 ± 0.2 eV
2 BeI2 + HfBr4 → 2 BeBr2 + HfI4   -0.79 ± 0.08 eV
2 BaF2 + ZrCl4 → 2 BaCl2 + ZrF4   -2.41 ± 0.08 eV
BeI2 + SrF2 → BeF2 + SrI2   -1.67 ± 0.04 eV